# Crystal structure (calculated, ±0.7 kcal/mol per atom)

Li2CuMnO4
Space group C2/c (No. 15), 32 atoms in the conventional cell
Cell: a = 7.818 Å, b = 7.824 Å, c = 6.145 Å, β = 129.07 °
Li ×4 at 0.5000 0.5000 0.0000
Li ×4 at 0.2500 0.7500 0.5000
Mn ×4 at 0.0000 0.5000 0.0000
Cu ×4 at 0.7500 0.7500 0.5000
O ×8 at 0.7367 0.0150 0.9841
O ×8 at 0.0386 0.7419 0.0459
Volume 73.0 Å³ per formula unit, formation energy −317 kcal/mol